Relaxed crystal structure (calculated, ±1.2 kcal/mol per atom)

### Na3Ce
Space group Pm-3m (No. 221), 4 atoms in the conventional cell
Cell: a = 5.256 Å
Na ×3 at 0.5000 0.0000 0.0000; neighbours 4 Ce at 3.72 Å, 8 Na at 3.72 Å
Ce ×1 at 0.5000 0.5000 0.5000; neighbours 12 Na at 3.72 Å
Volume 145.2 Å³ per formula unit, formation energy 31 kcal/mol